Li2CuMn3O8 polymorphs (calculated, ±2 kcal/mol)

1) P1, 135.5 Å³ per formula unit, relative energy 0.0 kcal/mol
   Li: 4 O at 1.91–1.99 Å
   Mn: 6 O at 1.83–1.95 Å, 0 to 2 Mn at 2.80–2.82 Å
   Cu: 6 O at 1.98–2.22 Å
   O: 2 to 3 Mn at 1.83–1.95 Å, 1 Li at 1.91–1.99 Å, 0 to 1 Cu at 1.98–2.22 Å
2) C2/m, 136.1 Å³ per formula unit, relative energy 4.9 kcal/mol
   Li: 4 O at 1.87–2.09 Å
   Mn: 6 O at 1.87–1.94 Å
   Cu: 6 O at 1.97–2.23 Å
   O: 2 to 3 Mn at 1.87–1.94 Å, 1 Li at 1.87–2.09 Å, 0 to 1 Cu at 1.97–2.23 Å
3) Cm, 133.9 Å³ per formula unit, relative energy 16.4 kcal/mol
   Li: 4 to 6 O at 1.90–2.04 Å
   Mn: 6 O at 1.85–1.95 Å, 1 to 2 Mn at 2.81 Å
   Cu: 4 O at 1.86–2.11 Å
   O: 2 to 3 Mn at 1.85–1.95 Å, 0 to 2 Li at 1.90–2.04 Å, 0 to 1 Cu at 1.86–2.11 Å

* * *

Li2CuP2O7 polymorphs (±1.9 kcal/mol)

a) P-1, 129.1 Å³ per formula unit, relative energy 11.4 kcal/mol
   Li: 3 to 4 O at 1.92–2.02 Å
   Cu: 5 O at 1.92–2.35 Å
   P: 4 O at 1.49–1.62 Å
   O: 1 to 2 P at 1.49–1.62 Å, 0 to 2 Cu at 1.92–2.35 Å, 0 to 2 Li at 1.92–2.02 Å
b) P2_1/c, 126.5 Å³ per formula unit, relative energy 7.0 kcal/mol
   Li: 4 to 5 O at 1.90–2.47 Å
   Cu: 5 O at 1.93–2.31 Å
   P: 4 O at 1.49–1.63 Å
   O: 1 to 2 P at 1.49–1.63 Å, 0 to 1 Cu at 1.93–2.31 Å, 0 to 2 Li at 1.90–2.47 Å
c) C2/c, 144.3 Å³ per formula unit, relative energy 0.0 kcal/mol
   Li: 4 O at 1.88–1.94 Å
   Cu: 4 O at 1.92 Å
   P: 4 O at 1.49–1.62 Å
   O: 1 to 2 P at 1.49–1.62 Å, 0 to 1 Cu at 1.92 Å, 0 to 2 Li at 1.88–1.94 Å

* * *

Li2CuP4O12 polymorphs (±7 meV/atom)

A) P-1, 220.5 Å³ per formula unit, relative energy 0 meV/atom
   Li: 5 O at 1.94–2.17 Å
   Cu: 4 O at 1.92 Å
   P: 4 O at 1.46–1.60 Å
   O: 1 to 2 P at 1.46–1.60 Å, 0 to 1 Cu at 1.92 Å, 0 to 2 Li at 1.94–2.17 Å

B) P2_1/c, 238.0 Å³ per formula unit, relative energy 59 meV/atom
   Li: 3 O at 1.83–2.03 Å
   Cu: 4 O at 1.91–1.95 Å
   P: 4 O at 1.47–1.62 Å
   O: 1 to 2 P at 1.47–1.62 Å, 0 to 1 Li at 1.83–2.03 Å, 0 to 1 Cu at 1.91–1.95 Å

C) P2_1/c, 243.5 Å³ per formula unit, relative energy 35 meV/atom
   Li: 3 O at 1.79–2.04 Å
   Cu: 5 O at 1.92–2.42 Å
   P: 4 O at 1.47–1.61 Å
   O: 1 to 2 P at 1.47–1.61 Å, 0 to 2 Li at 1.79–2.04 Å, 0 to 1 Cu at 1.92–2.42 Å

D) P2_1/c, 230.8 Å³ per formula unit, relative energy 15 meV/atom
   Li: 4 O at 1.86–2.09 Å
   Cu: 5 O at 1.93–2.20 Å
   P: 4 O at 1.47–1.61 Å
   O: 1 to 2 P at 1.47–1.61 Å, 0 to 2 Li at 1.86–2.09 Å, 0 to 1 Cu at 1.93–2.20 Å

E) Cc, 244.3 Å³ per formula unit, relative energy 26 meV/atom
   Li: 4 to 5 O at 1.83–2.25 Å
   Cu: 5 O at 1.92–2.26 Å
   P: 4 O at 1.46–1.60 Å
   O: 1 to 2 P at 1.46–1.60 Å, 0 to 1 Cu at 1.92–2.26 Å, 0 to 2 Li at 1.83–2.25 Å

F) P1, 206.3 Å³ per formula unit, relative energy 40 meV/atom
   Li: 4 O at 1.86–2.45 Å
   Cu: 4 O at 1.89–2.06 Å
   P: 4 O at 1.47–1.62 Å
   O: 1 to 2 P at 1.47–1.62 Å, 0 to 1 Li at 1.86–2.45 Å, 0 to 1 Cu at 1.89–2.06 Å